# Crystal structure (calculated, from a machine-learned potential, ±1.2 kcal/mol per atom)

Ce4Ni7In8
Space group Cmmm (No. 65), 76 atoms in the conventional cell
Cell: a = 14.420 Å, b = 23.694 Å, c = 4.338 Å
Ce ×8 at 0.1714 0.8242 0.5000; neighbours 5 Ni at 2.73–4.01 Å, 10 In at 3.26–3.45 Å, 5 Ce at 4.17–4.94 Å
Ce ×4 at 0.0000 0.3942 0.0000; neighbours 10 Ni at 3.03–3.27 Å, 8 In at 3.26–3.51 Å, 3 Ce at 4.34–5.01 Å
Ce ×4 at 0.3131 0.5000 0.5000; neighbours 8 Ni at 2.72–3.55 Å, 8 In at 3.37–3.46 Å, 4 Ce at 4.17–4.34 Å
In ×8 at 0.7750 0.4054 0.0000; neighbours 6 Ni at 2.57–2.87 Å, 1 In at 3.08 Å, 5 Ce at 3.26–3.37 Å
In ×8 at 0.1591 0.7181 0.0000; neighbours 2 Ni at 2.64 Å, 5 In at 3.03–3.16 Å, 5 Ce at 3.33–3.51 Å
In ×4 at 0.0000 0.7224 0.5000; neighbours 2 Ni at 2.59 Å, 6 In at 2.99–3.16 Å, 4 Ce at 3.45–3.51 Å
In ×4 at 0.0000 0.9147 0.5000; neighbours 4 Ni at 2.59 Å, 4 In at 2.96–3.31 Å, 4 Ce at 3.27–3.37 Å
In ×4 at 0.0000 0.8092 0.0000; neighbours 2 Ni at 2.64 Å, 6 In at 2.99–3.31 Å, 4 Ce at 3.31 Å
In ×2 at 0.5000 0.5000 0.0000; neighbours 4 Ni at 2.67 Å, 4 In at 2.96 Å, 4 Ce at 3.46 Å
In ×2 at 0.0000 0.5000 0.5000; neighbours 8 Ni at 2.49–2.76 Å, 4 Ce at 3.31 Å
Ni ×8 at 0.8524 0.5546 0.5000; neighbours 4 Ni at 2.40–2.59 Å, 3 In at 2.49–2.62 Å, 4 Ce at 2.72–3.88 Å
Ni ×4 at 0.1185 0.5000 0.0000; neighbours 4 Ni at 2.56 Å, 4 In at 2.72–2.76 Å, 4 Ce at 3.03–3.55 Å
Ni ×8 at 0.8581 0.6557 0.5000; neighbours 1 Ni at 2.40 Å, 5 In at 2.59–2.87 Å, 4 Ce at 2.73–4.01 Å
Ni ×8 at 0.5965 0.5960 0.0000; neighbours 5 In at 2.57–2.67 Å, 1 Ni at 2.78 Å, 4 Ce at 3.07–3.40 Å
Volume 370.5 Å³ per formula unit, formation energy -226 kcal/mol